Crystal structures of Mn3FeO8 (computed, from a machine-learned potential, ±7 meV/atom)

a) P6_3mc, 118.2 Å³ per formula unit, energy above the lowest 0 meV/atom
   Mn: 6 O at 1.89–1.91 Å, 2 Mn at 2.80 Å
   Fe: 6 O at 1.88 Å
   O: 1 Fe at 1.88 Å, 2 Mn at 1.89 Å
   O: 1 Fe at 1.90 Å, 2 Mn at 1.91 Å
   O: 3 Mn at 1.89 Å
   O: 3 Mn at 1.89 Å
b) R-3m, 124.5 Å³ per formula unit, energy above the lowest 23 meV/atom
   Mn: 6 O at 1.90 Å
   Fe: 6 O at 1.89 Å
   O: 3 Mn at 1.90 Å
   O: 1 Fe at 1.89 Å, 2 Mn at 1.90 Å
c) R-3m, 127.6 Å³ per formula unit, energy above the lowest 34 meV/atom
   Mn: 6 O at 1.90 Å
   Fe: 6 O at 1.88 Å
   O: 3 Mn at 1.90 Å
   O: 1 Fe at 1.88 Å, 2 Mn at 1.90 Å
d) P4_132, 127.6 Å³ per formula unit, energy above the lowest 34 meV/atom
   Mn: 6 O at 1.90 Å
   Fe: 6 O at 1.88 Å
   O: 1 Fe at 1.88 Å, 2 Mn at 1.90 Å
   O: 3 Mn at 1.90 Å

* * *

Crystal structures of Mn3FeP4O16 (±16 kJ/mol)

1) Pm, 267.8 Å³ per formula unit, energy above the lowest 0.7 kJ/mol
   Mn: 6 O at 1.85–2.26 Å
   Fe: 6 O at 1.91–2.14 Å
   P: 4 O at 1.50–1.56 Å
   O: 1 P at 1.50–1.56 Å, 0 to 1 Fe at 1.91–2.14 Å, 0 to 2 Mn at 1.85–2.26 Å
2) Cm, 267.8 Å³ per formula unit, energy above the lowest 0.0 kJ/mol
   Mn: 6 O at 1.85–2.28 Å
   Fe: 6 O at 1.91–2.14 Å
   P: 4 O at 1.50–1.56 Å
   O: 1 P at 1.50–1.56 Å, 0 to 2 Mn at 1.85–2.28 Å, 0 to 1 Fe at 1.91–2.14 Å

* * *

Crystal structures of Mn3Ga (±7 meV/atom)

1) P-6m2, 51.8 Å³ per formula unit, energy above the lowest 112 meV/atom; a = 2.680 Å, c = 8.334 Å
   Mn (0.333, 0.667, 0.000): 18 Mn at 2.56–3.70 Å
   Mn (0.000, 0.000, 0.756): 12 Mn at 2.56–3.70 Å, 3 Ga at 2.63 Å
   Ga (0.333, 0.667, 0.500): 6 Mn at 2.63 Å, 6 Ga at 2.68 Å

2) R-3m, 55.8 Å³ per formula unit, energy above the lowest 128 meV/atom; a = 2.741 Å, c = 25.721 Å
   Mn (0.000, 0.000, 0.249): 9 Mn at 2.65–2.74 Å, 3 Ga at 2.68 Å
   Mn (0.333, 0.667, 0.167): 12 Mn at 2.65–2.74 Å
   Ga (0.000, 0.000, 0.000): 6 Mn at 2.68 Å, 6 Ga at 2.74 Å

3) I4/mmm, 51.7 Å³ per formula unit, energy above the lowest 0 meV/atom; a = 3.827 Å, c = 7.063 Å
   Mn (0.500, 0.000, 0.750): 4 Ga at 2.60 Å, 10 Mn at 2.60–3.53 Å
   Mn (0.000, 0.000, 0.500): 8 Mn at 2.60 Å, 4 Ga at 2.71 Å
   Ga (0.500, 0.500, 0.500): 12 Mn at 2.60–2.71 Å

4) Fm-3m, 50.9 Å³ per formula unit, energy above the lowest 17 meV/atom; a = 5.885 Å
   Mn (0.250, 0.250, 0.250): 10 Mn at 2.55–2.94 Å, 4 Ga at 2.55 Å
   Mn (0.500, 0.500, 0.000): 8 Mn at 2.55 Å, 6 Ga at 2.94 Å
   Ga (0.500, 0.000, 0.000): 14 Mn at 2.55–2.94 Å